Lowest-energy products of mixtures of solids, 0 K (calculated, from a machine-learned potential)

4 PbSe + 3 Cr -> 4 Pb + Cr3Se4
Formation energies (kcal/mol): PbSe -23.4; Cr 0.0; Pb 0.0; Cr3Se4 -113.9.
ΔE = 4×(0.0) + 1×(-113.9) − 4×(-23.4) − 3×(0.0) ≈ -20 ± 10 kcal/mol

CCl3 + Ru -> C + RuCl3
Formation energies (kcal/mol): CCl3 -26; Ru 0; C 0; RuCl3 -61.
ΔE = 1×(0) + 1×(-61) − 1×(-26) − 1×(0) = -35 ± 2 kcal/mol

GeCl4 + Os: no products of lower energy found

SiSe2 + 2 Ru -> RuSe2 + RuSi
Formation energies (kcal/mol): SiSe2 -36.2; Ru 0.0; RuSe2 -38.8; RuSi -28.7.
ΔE = 1×(-38.8) + 1×(-28.7) − 1×(-36.2) − 2×(0.0) ≈ -31 ± 4 kcal/mol

OsCl4 + Hf -> Os + HfCl4
Formation energies (kcal/mol): OsCl4 -58; Hf 0; Os 0; HfCl4 -240.
ΔE = 1×(0) + 1×(-240) − 1×(-58) − 1×(0) = -182 ± 3 kcal/mol

PbBr2 + BBr3: no products of lower energy found

9 Sb2O3 + 3 Rb2O -> 2 Rb2Sb8O13 + 2 RbSbO2
Formation energies (kcal/mol): Sb2O3 -171; Rb2O -77; Rb2Sb8O13 -830; RbSbO2 -157.
ΔE = 2×(-830) + 2×(-157) − 9×(-171) − 3×(-77) = -204 ± 15 kcal/mol

ZrO2 + Cs: no products of lower energy found

AgI + SrI2: no products of lower energy found

TlI3 + PmI3: no products of lower energy found